Relaxed crystal structures (computed, ±3 kJ/mol per atom)

BaLa2Br8
Space group I-4 (No. 82), 44 atoms in the conventional cell
Cell: a = 13.325 Å, c = 8.359 Å
Ba ×2 at 0.5000 0.5000 0.5000
Ba ×2 at 0.0000 0.5000 0.7500
La ×8 at 0.7172 0.6375 0.0608
Br ×8 at 0.6367 0.4467 0.1984
Br ×8 at 0.7546 0.4699 0.8190
Br ×8 at 0.7339 0.6613 0.4214
Br ×8 at 0.9264 0.6170 0.0736
Volume 371.0 Å³ per formula unit, formation energy -2396 kJ/mol

Ba4Br6O
Space group P6_3mc (No. 186), 22 atoms in the conventional cell
Cell: a = 10.269 Å, c = 7.861 Å
Ba ×6 at 0.8013 0.6025 0.5004
Ba ×2 at 0.6667 0.3333 0.9191
Br ×6 at 0.8578 0.1422 0.8942
Br ×6 at 0.4697 0.9393 0.7077
O ×2 at 0.6667 0.3333 0.5997
Volume 358.9 Å³ per formula unit, formation energy -2870 kJ/mol
Same arrangement of atoms: Sr4Br6O, Ca4Cl6O, K6MnSe4, K6CoS4

Ba4Br6O
Space group P4_2/nmc (No. 137), 22 atoms in the conventional cell, origin choice 2
Cell: a = 10.013 Å, c = 7.554 Å
Ba ×8 at 0.2500 0.9828 0.0893
Br ×8 at 0.9524 0.0476 0.2500
Br ×4 at 0.2500 0.2500 0.8499
O ×2 at 0.7500 0.2500 0.7500
Volume 378.7 Å³ per formula unit, formation energy -2756 kJ/mol
Same arrangement of atoms: Sr4Br6O

Ba3Br2O2
Space group P2_1/c (No. 14), 14 atoms in the conventional cell
Cell: a = 7.345 Å, b = 8.102 Å, c = 7.696 Å, β = 114.19 °
Ba ×2 at 0.5000 0.5000 0.0000
Ba ×4 at 0.0926 0.8769 0.7287
Br ×4 at 0.3139 0.3482 0.5733
O ×4 at 0.1591 0.6117 0.9323
Volume 208.9 Å³ per formula unit, formation energy -1849 kJ/mol

Ba4Br6O
Space group P2_12_12_1 (No. 19), 44 atoms in the conventional cell
Cell: a = 6.098 Å, b = 12.379 Å, c = 20.954 Å
Ba ×4 at 0.0363 0.5353 0.6836
Ba ×4 at 0.4517 0.7834 0.7064
Ba ×4 at 0.4051 0.1844 0.5824
Ba ×4 at 0.4467 0.5970 0.5386
Br ×4 at 0.5306 0.0504 0.7048
Br ×4 at 0.9470 0.7595 0.7754
Br ×4 at 0.5402 0.4017 0.6471
Br ×4 at 0.9477 0.4981 0.5262
Br ×4 at 0.7984 0.7775 0.5904
Br ×4 at 0.9134 0.1530 0.5399
O ×4 at 0.3010 0.6487 0.6396
Volume 395.4 Å³ per formula unit, formation energy -2721 kJ/mol

BaBr2O11
Space group P6_3/m (No. 176), 28 atoms in the conventional cell
Cell: a = 6.888 Å, c = 11.984 Å
Ba ×2 at 0.0000 0.0000 0.0000
Br ×4 at 0.3333 0.6667 0.0459
O ×4 at 0.3333 0.6667 0.9125
O ×12 at 0.5861 0.8014 0.0938
O ×6 at 0.9281 0.8599 0.2500
Volume 246.2 Å³ per formula unit, formation energy -200 kJ/mol

Ba3P3BrO10
Space group P2_12_12_1 (No. 19), 68 atoms in the conventional cell
Cell: a = 7.194 Å, b = 11.250 Å, c = 13.866 Å
Ba ×4 at 0.3804 0.7401 0.5901
Ba ×4 at 0.3573 0.2575 0.6137
Ba ×4 at 0.1218 0.9954 0.8194
P ×4 at 0.4164 0.5079 0.7516
P ×4 at 0.3182 0.5145 0.9624
P ×4 at 0.8863 0.5255 0.9771
Br ×4 at 0.9664 0.7723 0.6970
O ×4 at 0.4759 0.8931 0.7366
O ×4 at 0.4573 0.1139 0.7657
O ×4 at 0.3330 0.0958 0.9840
O ×4 at 0.3241 0.8737 0.9575
O ×4 at 0.3105 0.5395 0.8513
O ×4 at 0.2384 0.4998 0.1787
O ×4 at 0.1267 0.6105 0.4844
O ×4 at 0.1105 0.5358 0.9912
O ×4 at 0.9277 0.8893 0.9893
O ×4 at 0.8407 0.5470 0.8731
Volume 280.6 Å³ per formula unit, formation energy -4968 kJ/mol

Ba5P3BrO12
Space group P6_3/m (No. 176), 42 atoms in the conventional cell
Cell: a = 10.303 Å, c = 7.624 Å
Ba ×4 at 0.3333 0.6667 0.0016
Ba ×6 at 0.2667 0.2516 0.7500
P ×6 at 0.0389 0.4089 0.7500
Br ×2 at 0.0000 0.0000 0.5000
O ×12 at 0.2697 0.9104 0.5856
O ×6 at 0.5229 0.8675 0.2500
O ×6 at 0.4611 0.8789 0.7500
Volume 350.4 Å³ per formula unit, formation energy -6566 kJ/mol
Same arrangement of atoms: Ba5P3ClO12